## Relaxed crystal structure (calculated, ±5 kJ/mol per atom)

LiCe4Ge4
Space group Pnma (No. 62), 36 atoms in the conventional cell
Cell: a = 7.448 Å, b = 15.201 Å, c = 8.022 Å
Li ×4 at 0.6610 0.7500 0.4658
Ce ×8 at 0.5217 0.4003 0.8119
Ce ×8 at 0.8252 0.8714 0.8200
Ge ×8 at 0.6571 0.9637 0.5310
Ge ×4 at 0.5153 0.7500 0.9221
Ge ×4 at 0.7726 0.7500 0.1329
Volume 227.1 Å³ per formula unit, formation energy -753 kJ/mol

## Relaxed crystal structures (±1.2 kcal/mol per atom)

### ZnGa3
Space group Pm-3m (No. 221), 4 atoms in the conventional cell
Cell: a = 4.093 Å
Zn ×1 at 0.5000 0.5000 0.5000; neighbours 12 Ga at 2.89 Å
Ga ×3 at 0.5000 0.0000 0.0000; neighbours 4 Zn at 2.89 Å, 8 Ga at 2.89 Å
Volume 68.5 Å³ per formula unit, formation energy 4 kcal/mol
Same arrangement of atoms: Rb3Os, Hf3Ta, Ni3Ge, CuAl3

### Mg5Y
Space group R32 (No. 155), 18 atoms in the conventional cell
Cell: a = 5.595 Å, c = 16.492 Å
Y ×3 at 0.3333 0.6667 0.1667; neighbours 12 Mg at 3.23–3.32 Å
Mg ×9 at 0.6667 0.9959 0.3333; neighbours 10 Mg at 3.21–3.37 Å, 2 Y at 3.32 Å
Mg ×6 at 0.6667 0.3333 0.1704; neighbours 3 Y at 3.23 Å, 9 Mg at 3.23–3.37 Å
Volume 149.0 Å³ per formula unit, formation energy 1 kcal/mol
Same arrangement of atoms: Mg5Te, Mg5Ag, Mg5Bi, CaMg5

### KP4N7
Space group Pnma (No. 62), 48 atoms in the conventional cell
Cell: a = 9.811 Å, b = 12.204 Å, c = 4.647 Å
K ×4 at 0.1537 0.2500 0.7617; neighbours 13 N at 2.86–3.57 Å
P ×8 at 0.4117 0.3690 0.2895; neighbours 4 N at 1.58–1.72 Å
P ×8 at 0.1562 0.4991 0.2825; neighbours 4 N at 1.57–1.71 Å
N ×4 at 0.3639 0.2500 0.2043; neighbours 2 P at 1.58 Å, 3 K at 2.91–3.57 Å
N ×8 at 0.3893 0.3933 0.6240; neighbours 2 P at 1.57–1.60 Å, 2 K at 2.97–3.17 Å
N ×8 at 0.0625 0.3949 0.3190; neighbours 2 P at 1.58–1.59 Å, 2 K at 2.86–3.26 Å
N ×8 at 0.3020 0.4585 0.1211; neighbours 3 P at 1.69–1.72 Å, 1 K at 3.37 Å
Volume 139.1 Å³ per formula unit, formation energy -154 kcal/mol

### MgFeSiO4
Space group Pnma (No. 62), 28 atoms in the conventional cell
Cell: a = 10.264 Å, b = 5.960 Å, c = 4.799 Å
Mg ×4 at 0.2775 0.7500 0.9933; neighbours 6 O at 2.03–2.21 Å
Fe ×4 at 0.0000 0.0000 0.0000; neighbours 6 O at 2.11–2.20 Å
Si ×4 at 0.0978 0.7500 0.4301; neighbours 4 O at 1.62–1.65 Å
O ×4 at 0.0968 0.7500 0.7686; neighbours 1 Si at 1.62 Å, 2 Fe at 2.11 Å, 1 Mg at 2.15 Å
O ×4 at 0.4497 0.7500 0.2034; neighbours 1 Si at 1.65 Å, 1 Mg at 2.03 Å, 2 Fe at 2.12 Å
O ×8 at 0.1668 0.9662 0.2833; neighbours 1 Si at 1.63 Å, 2 Mg at 2.05–2.21 Å, 1 Fe at 2.20 Å
Volume 73.4 Å³ per formula unit, formation energy -439 kcal/mol